# Relaxed crystal structures (calculated, machine-learned potential, ±1.2 kcal/mol per atom)

KGaH9C3F
Space group F-43c (No. 219), 480 atoms in the conventional cell
Cell: a = 17.297 Å
K ×32
Ga ×32
H ×96
H ×96
H ×96
C ×96
F ×32
Volume 161.7 Å³ per formula unit, formation energy -180 kcal/mol

Li4Mn3Nb3Te2O16
Space group Cm (No. 8), 56 atoms in the conventional cell
Cell: a = 10.941 Å, b = 6.003 Å, c = 10.406 Å, β = 90.81 °
Li ×2; neighbours 4 O at 2.01–2.20 Å
Li ×2; neighbours 4 O at 1.88–2.17 Å
Li ×2; neighbours 4 O at 1.89–2.03 Å
Li ×2; neighbours 4 O at 1.99–2.06 Å
Mn ×4; neighbours 6 O at 2.07–2.23 Å
Mn ×2; neighbours 6 O at 2.10–2.26 Å
Nb ×2; neighbours 6 O at 1.86–2.29 Å
Nb ×4; neighbours 6 O at 1.84–2.24 Å, 1 Nb at 2.89 Å
Te ×2; neighbours 3 O at 1.90–1.92 Å
Te ×2; neighbours 3 O at 1.91–1.93 Å
O ×4; neighbours 1 Te at 1.92 Å, 1 Li at 2.03 Å, 1 Mn at 2.22 Å, 1 Nb at 2.24 Å
O ×2; neighbours 1 Te at 1.90 Å, 1 Li at 2.06 Å, 2 Mn at 2.23 Å
O ×2; neighbours 1 Nb at 1.97 Å, 2 Mn at 2.16 Å, 1 Li at 2.20 Å
O ×2; neighbours 1 Li at 1.89 Å, 1 Nb at 1.95 Å, 2 Mn at 2.07 Å
O ×2; neighbours 1 Li at 1.88 Å, 2 Nb at 2.09 Å, 1 Mn at 2.10 Å
O ×4; neighbours 1 Nb at 1.86 Å, 1 Li at 1.99 Å, 1 Mn at 2.22 Å
O ×2; neighbours 1 Te at 1.91 Å, 1 Li at 2.14 Å, 2 Mn at 2.19 Å
O ×2; neighbours 1 Li at 1.90 Å, 2 Nb at 2.00 Å
O ×4; neighbours 1 Nb at 1.84 Å, 1 Li at 2.01 Å, 1 Mn at 2.18 Å
O ×2; neighbours 1 Li at 2.00 Å, 2 Nb at 2.05 Å, 1 Mn at 2.26 Å
O ×4; neighbours 1 Te at 1.93 Å, 1 Li at 2.17 Å, 1 Mn at 2.23 Å, 1 Nb at 2.29 Å
O ×2; neighbours 2 Nb at 2.03 Å, 1 Li at 2.04 Å
Volume 341.7 Å³ per formula unit, formation energy -1418 kcal/mol

K2MgS2O12
Space group P1 (No. 1), 34 atoms in the conventional cell
Cell: a = 5.748 Å, b = 9.161 Å, c = 10.313 Å, α = 86.76 °, β = 85.00 °, γ = 80.99 °
K ×1; neighbours 8 O at 2.68–3.36 Å
K ×1; neighbours 9 O at 2.69–3.44 Å
K ×1; neighbours 11 O at 2.60–3.50 Å
K ×1; neighbours 11 O at 2.70–3.40 Å
Mg ×1; neighbours 6 O at 1.97–2.44 Å
Mg ×1; neighbours 5 O at 1.94–2.54 Å
S ×1; neighbours 4 O at 1.45–1.50 Å
S ×1; neighbours 4 O at 1.43–1.58 Å
S ×1; neighbours 4 O at 1.44–1.61 Å
S ×1; neighbours 4 O at 1.45–1.51 Å
O ×1; neighbours 1 O at 1.21 Å, 2 K at 2.90–3.30 Å
O ×1; neighbours 1 O at 1.20 Å, 2 K at 3.03–3.36 Å
O ×1; neighbours 1 O at 1.21 Å, 2 K at 2.96–3.16 Å
O ×1; neighbours 1 O at 1.49 Å, 1 Mg at 1.98 Å, 2 K at 2.75 Å
O ×1; neighbours 1 O at 1.21 Å, 2 K at 2.87–3.50 Å
O ×1; neighbours 1 O at 1.21 Å, 1 K at 3.40 Å
O ×1; neighbours 1 S at 1.44 Å, 2 K at 2.70–2.98 Å
O ×1; neighbours 1 S at 1.49 Å, 1 Mg at 1.95 Å, 1 K at 2.86 Å
O ×1; neighbours 1 S at 1.45 Å, 2 K at 2.70–2.75 Å
O ×1; neighbours 1 S at 1.44 Å, 2 K at 2.76–3.01 Å
O ×1; neighbours 1 S at 1.48 Å, 1 Mg at 2.01 Å, 1 K at 2.98 Å
O ×1; neighbours 1 S at 1.51 Å, 1 Mg at 1.94 Å, 1 K at 2.86 Å
O ×1; neighbours 1 S at 1.50 Å, 1 Mg at 2.05 Å, 1 K at 2.70 Å
O ×1; neighbours 1 S at 1.46 Å, 1 Mg at 2.22 Å, 2 K at 3.09–3.11 Å
O ×1; neighbours 1 O at 1.20 Å, 2 K at 3.00–3.44 Å
O ×1; neighbours 1 O at 1.49 Å, 1 Mg at 1.97 Å, 2 K at 2.90–3.12 Å
O ×1; neighbours 1 S at 1.47 Å, 1 Mg at 2.07 Å, 1 K at 2.72 Å
O ×1; neighbours 1 S at 1.50 Å, 1 Mg at 1.98 Å, 1 K at 2.60 Å
O ×1; neighbours 1 S at 1.45 Å, 2 K at 2.81–2.83 Å
O ×1; neighbours 1 S at 1.43 Å, 2 K at 2.68–2.86 Å
O ×1; neighbours 1 O at 1.49 Å, 1 S at 1.58 Å, 1 Mg at 2.44 Å
O ×1; neighbours 1 S at 1.46 Å, 2 K at 2.65–2.69 Å
O ×1; neighbours 1 O at 1.49 Å, 1 S at 1.61 Å, 1 Mg at 2.54 Å, 2 K at 2.79–2.98 Å
O ×1; neighbours 1 S at 1.45 Å, 2 K at 2.72–2.98 Å
Volume 266.9 Å³ per formula unit, formation energy -601 kcal/mol